Isostructural Tb3R, R = Pm, Sm, Eu, Dy, Ho, Er, Tm and Yb, I4/mmm (No. 139) (computed, from a machine-learned potential, ±5 kJ/mol per atom)

| compound | a (Å) | c (Å) | volume per formula unit (Å³) | formation energy (kJ/mol) |
| --- | --- | --- | --- | --- |
| Tb3Pm | 5.010 | 10.010 | 125.6 | 8 |
| Tb3Sm | 5.000 | 9.996 | 125.0 | 8 |
| Tb3Eu | 5.095 | 10.196 | 132.3 | 48 |
| Tb3Dy | 4.979 | 9.956 | 123.4 | 8 |
| Tb3Ho | 4.975 | 9.954 | 123.2 | 10 |
| Tb3Er | 4.971 | 9.948 | 122.9 | 10 |
| Tb3Tm | 4.968 | 9.935 | 122.6 | 11 |
| Tb3Yb | 5.021 | 10.059 | 126.8 | 27 |

* * *

Isostructural TbQ3, Q = Pr, Nd, Pm, Sm, Eu and Yb, P6_3/mmc (No. 194) (±0.05 eV per atom)

compound,a (Å),c (Å),shortest distance from Q (Å),energy of formation (eV per formula unit)
TbPr3,7.264,5.844,3.59,0.10
TbNd3,7.241,5.802,3.57,0.07
TbPm3,7.201,5.781,3.56,0.05
TbSm3,7.187,5.753,3.54,0.03
TbEu3,7.786,6.264,3.81,0.50
TbYb3,7.368,5.979,3.63,0.31

* * *

Isostructural TbG2, G = Mn, Tc and Re, P6_3/mmc (No. 194)

compound  a (Å)  c (Å)  shortest distance from G (Å)  formation energy from the elements (eV per formula unit)
TbMn2     5.458  8.644  2.67                          -0.04
TbTc2     5.358  8.836  2.61                          -0.49
TbRe2     5.396  8.796  2.64                          -0.51